Relaxed crystal structure (computed, ±3 kJ/mol per atom)

### KVP2O7
Space group P2_1/c (No. 14), 44 atoms in the conventional cell
Cell: a = 7.311 Å, b = 10.027 Å, c = 8.164 Å, β = 106.74 °
K ×4 at 0.6740 0.1766 0.0526; neighbours 11 O at 2.70–3.55 Å
V ×4 at 0.7349 0.5999 0.2625; neighbours 6 O at 1.93–2.05 Å
P ×4 at 0.6370 0.9031 0.3315; neighbours 4 O at 1.49–1.60 Å
P ×4 at 0.9457 0.8611 0.1933; neighbours 4 O at 1.51–1.61 Å
O ×4 at 0.8477 0.9363 0.3208; neighbours 2 P at 1.60 Å, 1 K at 3.26 Å
O ×4 at 0.5841 0.7643 0.2564; neighbours 1 P at 1.53 Å, 1 V at 1.98 Å, 2 K at 2.74–2.91 Å
O ×4 at 0.8560 0.4205 0.2705; neighbours 1 P at 1.52 Å, 1 V at 2.00 Å, 2 K at 3.09–3.13 Å
O ×4 at 0.9598 0.7151 0.2427; neighbours 1 P at 1.51 Å, 1 V at 2.05 Å, 1 K at 2.74 Å
O ×4 at 0.6426 0.9082 0.5156; neighbours 1 P at 1.49 Å, 1 V at 1.93 Å, 1 K at 3.21 Å
O ×4 at 0.8185 0.8922 0.0160; neighbours 1 P at 1.51 Å, 1 V at 1.98 Å, 2 K at 3.09–3.55 Å
O ×4 at 0.4934 0.9951 0.7797; neighbours 1 P at 1.51 Å, 1 V at 2.05 Å, 2 K at 2.70–2.89 Å
Volume 143.3 Å³ per formula unit, formation energy -2800 kJ/mol

---

Relaxed crystal structures (±0.05 eV per atom)

Ti2AlC
Space group P6_3/mmc (No. 194), 8 atoms in the conventional cell
Cell: a = 3.054 Å, c = 13.656 Å
Ti ×4 at 0.3333 0.6667 0.0841; neighbours 3 C at 2.10 Å, 3 Al at 2.87 Å, 9 Ti at 2.90–3.05 Å
Al ×2 at 0.3333 0.6667 0.7500; neighbours 6 Ti at 2.87 Å
C ×2 at 0.0000 0.0000 0.0000; neighbours 6 Ti at 2.10 Å
Volume 55.2 Å³ per formula unit, formation energy -2.98 eV per formula unit

LaSm3Fe4O12
Space group Pm (No. 6), 20 atoms in the conventional cell
Cell: a = 5.401 Å, b = 7.704 Å, c = 5.599 Å, β = 90.12 °
La ×1 at 0.4889 0.0000 0.4506; neighbours 10 O at 2.38–3.23 Å
Sm ×1 at 0.0140 0.0000 0.9420; neighbours 9 O at 2.30–3.17 Å
Sm ×1 at 0.5137 0.5000 0.5618; neighbours 9 O at 2.30–3.21 Å
Sm ×1 at 0.9871 0.5000 0.0570; neighbours 9 O at 2.30–3.19 Å
Fe ×2 at 0.4989 0.7480 0.0017; neighbours 6 O at 1.99–2.02 Å
Fe ×2 at 0.0009 0.2528 0.5000; neighbours 6 O at 1.99–2.04 Å
O ×2 at 0.1955 0.7982 0.1971; neighbours 2 Fe at 2.01–2.04 Å, 2 Sm at 2.33–2.68 Å, 1 La at 2.63 Å
O ×2 at 0.2955 0.2083 0.7062; neighbours 2 Fe at 1.99–2.01 Å, 1 La at 2.39 Å, 2 Sm at 2.58–2.66 Å
O ×2 at 0.7973 0.3023 0.7968; neighbours 2 Fe at 2.02 Å, 3 Sm at 2.34–2.73 Å
O ×2 at 0.6994 0.6977 0.2994; neighbours 2 Fe at 2.01 Å, 2 Sm at 2.34–2.57 Å, 1 La at 2.73 Å
O ×1 at 0.5962 0.0000 0.0183; neighbours 2 Fe at 2.01 Å, 2 Sm at 2.30–3.17 Å, 2 La at 2.49–3.23 Å
O ×1 at 0.9222 0.0000 0.5308; neighbours 2 Fe at 2.00 Å, 1 Sm at 2.35 Å, 2 La at 2.38–3.09 Å
O ×1 at 0.4034 0.5000 0.9719; neighbours 2 Fe at 1.99 Å, 3 Sm at 2.30–3.19 Å
O ×1 at 0.0992 0.5000 0.4652; neighbours 2 Fe at 1.99 Å, 3 Sm at 2.30–3.21 Å
Volume 233.0 Å³ per formula unit, formation energy -56.36 eV per formula unit